# Mixtures of solids and their lowest-energy products at 0 K (calculated, machine-learned potential)

SnCl4 + 2 Mn → Sn + 2 MnCl2
Formation energies (kJ/mol): SnCl4 -547; Mn 0; Sn 0; MnCl2 -494.
ΔE = 1×(0) + 2×(-494) − 1×(-547) − 2×(0) = -441 ± 13 kJ/mol

ThS2 + Ni: no products of lower energy found

Lu2Se3 + GeSe2: no products of lower energy found

Lu2O3 + Np2O5: no products of lower energy found

BeCl2 + TiCl4: no products of lower energy found

KBr + Fe: no products of lower energy found

---

In2Se3 + Sc2Se3: no products of lower energy found
PrF3 + InF3: no products of lower energy found
3 CoF2 + 2 Lu ⟶ 3 Co + 2 LuF3   -13.96 ± 0.2 eV
AcN + ErN: no products of lower energy found
4 Ta3N5 + 18 CeN ⟶ N2 + 6 Ce3Ta2N6   -8.51 ± 3 eV
SnSe2 + 4 Li ⟶ Sn + 2 Li2Se   -7.42 ± 0.3 eV
SbF5 + PF5: no products of lower energy found
CsI + Ba: no products of lower energy found
HfF4 + Re: no products of lower energy found
2 CeF3 + XeF4 ⟶ 2 CeF4 + XeF2   -2.88 ± 0.09 eV

---

ZrO2 + Pt: no products of lower energy found

2 BCl3 + 3 Ba -> 2 B + 3 BaCl2
Formation energies (kcal/mol): BCl3 -106.3; Ba 0.0; B 0.0; BaCl2 -206.8.
ΔE = 2×(0.0) + 3×(-206.8) − 2×(-106.3) − 3×(0.0) ≈ -408 ± 5 kcal/mol

ScCl3 + FeCl2: no products of lower energy found

RbBr + HBr: no products of lower energy found

2 CuTe + Rb2Te -> Cu2Te + 2 RbTe
Formation energies (kcal/mol): CuTe -6.0; Rb2Te -81.1; Cu2Te -10.1; RbTe -46.5.
ΔE = 1×(-10.1) + 2×(-46.5) − 2×(-6.0) − 1×(-81.1) ≈ -10 ± 5 kcal/mol

CuCl2 + Sn -> Cu + SnCl2
Formation energies (kcal/mol): CuCl2 -52; Sn 0; Cu 0; SnCl2 -80.
ΔE = 1×(0) + 1×(-80) − 1×(-52) − 1×(0) = -28 ± 1.8 kcal/mol

3 ZnTe + 2 Sc -> 3 Zn + Sc2Te3
Formation energies (kcal/mol): ZnTe -28; Sc 0; Zn 0; Sc2Te3 -165.
ΔE = 3×(0) + 1×(-165) − 3×(-28) − 2×(0) = -81 ± 7 kcal/mol

PtO2 + Na2O -> Na2PtO3
Formation energies (kcal/mol): PtO2 -40; Na2O -99; Na2PtO3 -186.
ΔE = 1×(-186) − 1×(-40) − 1×(-99) = -47 ± 2 kcal/mol

---

SbCl5 + NiCl2: no products of lower energy found

TbF3 + PdF4 -> PdF3 + TbF4
Formation energies (kcal/mol): TbF3 -406; PdF4 -131; PdF3 -116; TbF4 -426.
ΔE = 1×(-116) + 1×(-426) − 1×(-406) − 1×(-131) = -5 ± 1.5 kcal/mol

AgCl + Tc: no products of lower energy found

Cs2S + Cu: no products of lower energy found

ErF3 + XeF6: no products of lower energy found

4 SnSe2 + 5 Pr2Se3 -> Pr10Se19 + 4 SnSe
Formation energies (kcal/mol): SnSe2 -30.0; Pr2Se3 -255.2; Pr10Se19 -1327.6; SnSe -22.9.
ΔE = 1×(-1327.6) + 4×(-22.9) − 4×(-30.0) − 5×(-255.2) ≈ -23 ± 30 kcal/mol

TiBr4 + CuBr2: no products of lower energy found

SiCl4 + NiCl2: no products of lower energy found

HgCl2 + Mg -> Hg + MgCl2
Formation energies (kcal/mol): HgCl2 -55; Mg 0; Hg 0; MgCl2 -154.
ΔE = 1×(0) + 1×(-154) − 1×(-55) − 1×(0) = -99 ± 1.8 kcal/mol

KF + Ir: no products of lower energy found